Crystal structure (computed, from a machine-learned potential, ±0.05 eV/atom)

YH18B3C2S
Space group P2_1/c (No. 14), 100 atoms in the conventional cell
Cell: a = 5.433 Å, b = 21.575 Å, c = 7.957 Å, β = 99.96 °
Y ×4 at 0.6787 0.6619 0.1175
B ×4 at 0.1619 0.8359 0.5618
B ×4 at 0.8009 0.9221 0.8218
B ×4 at 0.3274 0.2458 0.1235
H ×4 at 0.2786 0.8085 0.4668
H ×4 at 0.2925 0.8693 0.6639
H ×4 at 0.0683 0.7965 0.6413
H ×4 at 0.0043 0.8689 0.4761
H ×4 at 0.8608 0.9642 0.9174
H ×4 at 0.9611 0.8814 0.8299
H ×4 at 0.7595 0.9391 0.6710
H ×4 at 0.6090 0.8957 0.8461
H ×4 at 0.1342 0.2258 0.1608
H ×4 at 0.3355 0.3013 0.1543
H ×4 at 0.3270 0.2346 0.9728
H ×4 at 0.5152 0.2226 0.2061
H ×4 at 0.8132 0.9989 0.4023
H ×4 at 0.8610 0.9429 0.2455
H ×4 at 0.6403 0.0042 0.1922
H ×4 at 0.2094 0.8578 0.1853
H ×4 at 0.2710 0.9249 0.0695
H ×4 at 0.4983 0.8643 0.1104
C ×4 at 0.7248 0.9724 0.2919
C ×4 at 0.3536 0.8897 0.1600
S ×4 at 0.4804 0.9271 0.3583
Volume 229.7 Å³ per formula unit, formation energy -0.269 eV/atom